# Relaxed crystal structures (calculated, ±0.03 eV per atom)

K3TbF6
Space group I4/mmm (No. 139), 20 atoms in the conventional cell
Cell: a = 7.004 Å, c = 9.154 Å
K ×4 at 0.5000 0.0000 0.7500
K ×2 at 0.5000 0.5000 0.0000
Tb ×2 at 0.0000 0.0000 0.0000
F ×8 at 0.3106 0.0000 0.0000
F ×4 at 0.5000 0.5000 0.7403
Volume 224.5 Å³ per formula unit, formation energy -34.02 eV per formula unit
Same arrangement of atoms: K3TmF6, K3EuF6, K3UF6, K3ErF6

K2TbF6
Space group C2/c (No. 15), 36 atoms in the conventional cell
Cell: a = 6.567 Å, b = 11.363 Å, c = 7.119 Å, β = 90.58 °
K ×8 at 0.9747 0.6588 0.9960
Tb ×4 at 0.0000 0.9551 0.7500
F ×8 at 0.0485 0.1013 0.9560
F ×8 at 0.3042 0.6932 0.2172
F ×8 at 0.2047 0.5190 0.7969
Volume 132.8 Å³ per formula unit, formation energy -31.47 eV per formula unit

KTbF5
Space group P-1 (No. 2), 42 atoms in the conventional cell
Cell: a = 7.410 Å, b = 8.527 Å, c = 10.742 Å, α = 76.70 °, β = 73.08 °, γ = 67.35 °
K ×2 at 0.2855 0.4937 0.2287
K ×2 at 0.2524 0.8465 0.9320
K ×2 at 0.7754 0.8072 0.4308
Tb ×2 at 0.7665 0.6597 0.0818
Tb ×2 at 0.7161 0.0254 0.7442
Tb ×2 at 0.7426 0.3346 0.4313
F ×2 at 0.4217 0.7595 0.1403
F ×2 at 0.6542 0.8314 0.7019
F ×2 at 0.9914 0.8902 0.6114
F ×2 at 0.3840 0.1093 0.8023
F ×2 at 0.6570 0.8662 0.9354
F ×2 at 0.0140 0.2749 0.8868
F ×2 at 0.1719 0.7622 0.3742
F ×2 at 0.6648 0.4981 0.0300
F ×2 at 0.0668 0.0037 0.1626
F ×2 at 0.6228 0.1310 0.5522
F ×2 at 0.6847 0.5628 0.2835
F ×2 at 0.9868 0.5952 0.8947
F ×2 at 0.4056 0.4447 0.4566
F ×2 at 0.6908 0.2527 0.2872
F ×2 at 0.0262 0.5757 0.5966
Volume 99.0 Å³ per formula unit, formation energy -25.10 eV per formula unit

KTb2F7
Space group C2/m (No. 12), 80 atoms in the conventional cell
Cell: a = 14.363 Å, b = 8.059 Å, c = 12.033 Å, β = 125.47 °
K ×4 at 0.2627 0.5000 0.5206
K ×4 at 0.7662 0.5000 0.8463
Tb ×4 at 0.5000 0.7409 0.5000
Tb ×4 at 0.7399 0.0000 0.8215
Tb ×8 at 0.5030 0.7630 0.1827
F ×8 at 0.6172 0.7637 0.7378
F ×8 at 0.6040 0.7659 0.4177
F ×4 at 0.4949 0.5000 0.7611
F ×4 at 0.6070 0.0000 0.2518
F ×4 at 0.3938 0.5000 0.4251
F ×8 at 0.8369 0.1679 1.0000
F ×4 at 0.5000 0.8245 0.0000
F ×4 at 0.6051 0.0000 0.5872
F ×8 at 0.8251 0.1706 0.7587
F ×4 at 0.3870 0.0000 0.1168
Volume 141.8 Å³ per formula unit, formation energy -41.48 eV per formula unit

K2TcF6
Space group P-3m1 (No. 164), 9 atoms in the conventional cell
Cell: a = 5.756 Å, c = 4.540 Å
K ×2 at 0.3333 0.6667 0.7046
Tc ×1 at 0.0000 0.0000 0.0000
F ×6 at 0.3247 0.1623 0.7690
Volume 130.3 Å³ per formula unit, formation energy -24.55 eV per formula unit
Same arrangement of atoms: Cs2ZrF6, Cs2IrF6, Cs2ThCl6, K2ReF6

KTe2F9
Space group P-1 (No. 2), 24 atoms in the conventional cell
Cell: a = 4.663 Å, b = 9.194 Å, c = 9.343 Å, α = 108.48 °, β = 95.58 °, γ = 96.33 °
K ×2 at 0.6187 0.7623 0.5419
Te ×2 at 0.6403 0.9122 0.1794
Te ×2 at 0.8779 0.4616 0.1929
F ×2 at 0.3026 0.7679 0.0413
F ×2 at 0.5649 0.9224 0.8443
F ×2 at 0.7794 0.5499 0.9137
F ×2 at 0.1397 0.6012 0.3530
F ×2 at 0.0093 0.2955 0.2378
F ×2 at 0.6309 0.0876 0.6853
F ×2 at 0.3469 0.5395 0.6412
F ×2 at 0.1506 0.9357 0.6333
F ×2 at 0.2659 0.2597 0.7449
Volume 186.9 Å³ per formula unit, formation energy -28.35 eV per formula unit


# Relaxed crystal structures (±0.9 kcal/mol per atom)

K2ThF6
Space group Immm (No. 71), 18 atoms in the conventional cell
Cell: a = 4.130 Å, b = 6.053 Å, c = 12.439 Å
K ×4; neighbours 8 F at 2.66–2.77 Å
Th ×2; neighbours 8 F at 2.25–2.41 Å
F ×4; neighbours 2 Th at 2.41 Å, 2 K at 2.77 Å
F ×8; neighbours 1 Th at 2.25 Å, 3 K at 2.66–2.70 Å
Volume 155.5 Å³ per formula unit, formation energy -798 kcal/mol

---

KTh6F25
Space group Cm (No. 8), 64 atoms in the conventional cell
Cell: a = 14.289 Å, b = 8.250 Å, c = 9.644 Å, β = 119.59 °
K ×2; neighbours 12 F at 3.08–3.22 Å
Th ×4; neighbours 9 F at 2.30–2.52 Å
Th ×4; neighbours 9 F at 2.30–2.52 Å
Th ×2; neighbours 9 F at 2.30–2.51 Å
Th ×2; neighbours 9 F at 2.30–2.51 Å
F ×2; neighbours 2 Th at 2.34 Å, 1 K at 3.19 Å
F ×4; neighbours 2 Th at 2.34 Å, 1 K at 3.12 Å
F ×4; neighbours 2 Th at 2.34 Å, 1 K at 3.16 Å
F ×2; neighbours 2 Th at 2.34 Å, 1 K at 3.08 Å
F ×2; neighbours 3 Th at 2.47 Å
F ×2; neighbours 2 Th at 2.30 Å
F ×4; neighbours 2 Th at 2.30 Å
F ×4; neighbours 2 Th at 2.32 Å, 1 K at 3.15 Å
F ×2; neighbours 2 Th at 2.33 Å, 1 K at 3.22 Å
F ×4; neighbours 2 Th at 2.32 Å, 1 K at 3.22 Å
F ×2; neighbours 2 Th at 2.33 Å, 1 K at 3.14 Å
F ×4; neighbours 2 Th at 2.32 Å
F ×4; neighbours 2 Th at 2.31 Å
F ×4; neighbours 2 Th at 2.31 Å
F ×2; neighbours 3 Th at 2.51 Å
F ×2; neighbours 3 Th at 2.51 Å
F ×2; neighbours 3 Th at 2.46 Å
Volume 494.3 Å³ per formula unit, formation energy -3193 kcal/mol

---

KTh6F25
Space group R-3m (No. 166), 96 atoms in the conventional cell
Cell: a = 8.248 Å, c = 25.163 Å
K ×3; neighbours 12 F at 3.14–3.18 Å
Th ×18; neighbours 9 F at 2.30–2.51 Å
F ×18; neighbours 2 Th at 2.35 Å, 1 K at 3.14 Å
F ×6; neighbours 3 Th at 2.47 Å
F ×9; neighbours 2 Th at 2.30 Å
F ×18; neighbours 2 Th at 2.33 Å, 1 K at 3.18 Å
F ×18; neighbours 2 Th at 2.31 Å
F ×6; neighbours 3 Th at 2.51 Å
Volume 494.1 Å³ per formula unit, formation energy -3193 kcal/mol

---

K2ThF6
Space group P-62m (No. 189), 9 atoms in the conventional cell
Cell: a = 6.518 Å, c = 3.793 Å
K ×2; neighbours 9 F at 2.58–2.85 Å
Th ×1; neighbours 9 F at 2.28–2.41 Å
F ×3; neighbours 2 Th at 2.41 Å, 2 K at 2.58 Å
F ×3; neighbours 1 Th at 2.28 Å, 4 K at 2.85 Å
Volume 139.6 Å³ per formula unit, formation energy -803 kcal/mol
Same arrangement of atoms: K2UF6, K2CeF6, Ba2SrI6